# Relaxed crystal structure (calculated, machine-learned potential, ±0.05 eV per atom)

### NdNiGe2
Space group Cmcm (No. 63), 16 atoms in the conventional cell
Cell: a = 4.187 Å, b = 16.658 Å, c = 4.156 Å
Nd ×4 at 0.0000 0.3919 0.7500; neighbours 10 Ge at 3.15–3.27 Å, 5 Ni at 3.19–3.51 Å, 6 Nd at 4.16–4.19 Å
Ni ×4 at 0.0000 0.1811 0.7500; neighbours 5 Ge at 2.31–2.39 Å, 5 Nd at 3.19–3.51 Å
Ge ×4 at 0.5000 0.2500 0.7500; neighbours 4 Ni at 2.37 Å, 4 Nd at 3.15 Å
Ge ×4 at 0.0000 0.0425 0.7500; neighbours 1 Ni at 2.31 Å, 2 Ge at 2.51 Å, 6 Nd at 3.15–3.27 Å
Volume 72.5 Å³ per formula unit, formation energy −3.38 eV per formula unit